Crystal structures (calculated, from a machine-learned potential, ±1.2 kcal/mol per atom)

RbKFe4S6
Space group Amm2 (No. 38), 24 atoms in the conventional cell
Cell: a = 5.411 Å, b = 9.085 Å, c = 11.024 Å
K ×2 at 0.0000 0.5000 0.8294; neighbours 10 S at 3.39–3.75 Å
Rb ×2 at 0.5000 0.5000 0.1693; neighbours 10 S at 3.42–3.68 Å
Fe ×8 at 0.2500 0.8496 0.9993; neighbours 4 S at 2.21–2.32 Å
S ×4 at 0.5000 0.7148 0.8863; neighbours 2 Fe at 2.21 Å, 2 K at 3.39 Å, 2 Rb at 3.53–3.68 Å
S ×4 at 0.0000 0.7210 0.1166; neighbours 2 Fe at 2.21 Å, 2 Rb at 3.42 Å, 2 K at 3.45–3.75 Å
S ×2 at 0.5000 0.5000 0.6160; neighbours 4 Fe at 2.31 Å, 2 K at 3.58 Å
S ×2 at 0.0000 0.5000 0.3822; neighbours 4 Fe at 2.32 Å, 2 Rb at 3.58 Å
Volume 271.0 Å³ per formula unit, formation energy −219 kcal/mol

MgMo3WSe2S6
Space group P1 (No. 1), 13 atoms in the conventional cell
Cell: a = 3.183 Å, b = 3.183 Å, c = 37.940 Å, α = 87.63 °, β = 87.62 °, γ = 60.00 °
Mg ×1 at 0.6125 0.8462 0.6267; neighbours 2 S at 2.68–2.75 Å
Mo ×1 at 0.5419 0.7378 0.8999; neighbours 6 S at 2.40 Å
Mo ×1 at 0.2495 0.4683 0.7386; neighbours 6 S at 2.40 Å
Mo ×1 at 0.7202 0.9272 0.3454; neighbours 6 Se at 2.50 Å
W ×1 at 0.9896 0.2125 0.5127; neighbours 6 S at 2.41 Å
Se ×1 at 0.0684 0.2752 0.3006; neighbours 3 Mo at 2.50 Å
Se ×1 at 0.0386 0.2460 0.3902; neighbours 3 Mo at 2.50 Å
S ×1 at 0.5965 0.8151 0.6974; neighbours 3 Mo at 2.41 Å, 1 Mg at 2.68 Å
S ×1 at 0.1951 0.3911 0.9408; neighbours 3 Mo at 2.40 Å
S ×1 at 0.6425 0.8657 0.5540; neighbours 3 W at 2.41 Å, 1 Mg at 2.75 Å
S ×1 at 0.2221 0.4180 0.8589; neighbours 3 Mo at 2.41 Å
S ×1 at 0.6700 0.8925 0.4716; neighbours 3 W at 2.41 Å
S ×1 at 0.5694 0.7881 0.7795; neighbours 3 Mo at 2.40 Å
Volume 332.4 Å³ per formula unit, formation energy −237 kcal/mol

FeH3As2OF13
Space group Pnma (No. 62), 80 atoms in the conventional cell
Cell: a = 12.511 Å, b = 7.165 Å, c = 10.479 Å
Fe ×4 at 0.0000 0.0000 0.0000; neighbours 6 F at 1.91–2.20 Å
As ×4 at 0.1483 0.7500 0.2485; neighbours 6 F at 1.69–1.75 Å
As ×4 at 0.1006 0.7500 0.7204; neighbours 6 F at 1.70–1.76 Å
H ×8 at 0.3440 0.6358 0.9270; neighbours 1 O at 0.98 Å
H ×4 at 0.3315 0.7500 0.0628; neighbours 1 O at 0.98 Å
O ×4 at 0.3200 0.7500 0.9700; neighbours 3 H at 0.98 Å
F ×4 at 0.9474 0.7500 0.0095; neighbours 2 Fe at 1.91 Å
F ×8 at 0.1301 0.9193 0.1301; neighbours 1 As at 1.75 Å, 1 Fe at 2.20 Å
F ×4 at 0.0154 0.7500 0.2789; neighbours 1 As at 1.69 Å
F ×8 at 0.1700 0.9209 0.3597; neighbours 1 As at 1.71 Å
F ×4 at 0.2826 0.7500 0.2129; neighbours 1 As at 1.72 Å
F ×8 at 0.1013 0.9190 0.8428; neighbours 1 As at 1.76 Å, 1 Fe at 2.16 Å
F ×4 at 0.9634 0.7500 0.7279; neighbours 1 As at 1.72 Å
F ×8 at 0.0972 0.9228 0.6085; neighbours 1 As at 1.71 Å
F ×4 at 0.2361 0.7500 0.7229; neighbours 1 As at 1.70 Å
Volume 234.8 Å³ per formula unit, formation energy −968 kcal/mol

BaCaEuBiO6
Space group F-43m (No. 216), 40 atoms in the conventional cell
Cell: a = 8.549 Å
Ba ×4 at 0.5000 0.0000 0.5000; neighbours 12 O at 3.02 Å
Ca ×4 at 0.0000 0.0000 0.5000; neighbours 12 O at 3.02 Å
Eu ×4 at 0.2500 0.2500 0.2500; neighbours 6 O at 2.22 Å
Bi ×4 at 0.7500 0.2500 0.2500; neighbours 6 O at 2.06 Å
O ×24 at 0.9904 0.7500 0.7500; neighbours 1 Bi at 2.06 Å, 1 Eu at 2.22 Å, 2 Ba at 3.02 Å, 2 Ca at 3.02 Å
Volume 156.2 Å³ per formula unit, formation energy −561 kcal/mol

TbCrO4
Space group I4_1/amd (No. 141), 24 atoms in the conventional cell, origin choice 2
Cell: a = 7.133 Å, c = 6.263 Å
Tb ×4 at 0.0000 0.2500 0.8750; neighbours 8 O at 2.31–2.42 Å
Cr ×4 at 0.5000 0.2500 0.1250; neighbours 4 O at 1.70 Å
O ×16 at 0.5000 0.9328 0.7005; neighbours 1 Cr at 1.70 Å, 2 Tb at 2.31–2.42 Å
Volume 79.7 Å³ per formula unit, formation energy −380 kcal/mol

InP3O9
Space group Cc (No. 9), 156 atoms in the conventional cell
Cell: a = 13.494 Å, b = 19.548 Å, c = 9.634 Å, β = 127.17 °
In ×4 at 0.8978 0.0905 0.4872; neighbours 6 O at 2.10–2.13 Å
In ×4 at 0.9190 0.2573 0.0254; neighbours 6 O at 2.10–2.12 Å
In ×4 at 0.8999 0.4225 0.4880; neighbours 6 O at 2.09–2.14 Å
P ×4 at 0.6473 0.1910 0.2308; neighbours 4 O at 1.47–1.60 Å
P ×4 at 0.6345 0.4745 0.7091; neighbours 4 O at 1.48–1.59 Å
P ×4 at 0.0569 0.1379 0.3357; neighbours 4 O at 1.48–1.58 Å
P ×4 at 0.5524 0.3007 0.3400; neighbours 4 O at 1.48–1.59 Å
P ×4 at 0.6765 0.1404 0.7852; neighbours 4 O at 1.48–1.59 Å
P ×4 at 0.5453 0.0303 0.8189; neighbours 4 O at 1.48–1.59 Å
P ×4 at 0.7533 0.0275 0.6541; neighbours 4 O at 1.48–1.59 Å
P ×4 at 0.7639 0.3061 0.1815; neighbours 4 O at 1.48–1.59 Å
P ×4 at 0.7630 0.3632 0.6709; neighbours 4 O at 1.48–1.58 Å
O ×4 at 0.2532 0.0039 0.8595; neighbours 1 P at 1.48 Å, 1 In at 2.14 Å
O ×4 at 0.4540 0.2905 0.3627; neighbours 1 P at 1.48 Å, 1 In at 2.11 Å
O ×4 at 0.5332 0.3565 0.2218; neighbours 1 P at 1.48 Å, 1 In at 2.13 Å
O ×4 at 0.6840 0.3578 0.0253; neighbours 2 P at 1.58 Å
O ×4 at 0.0700 0.0648 0.2791; neighbours 2 P at 1.58 Å
O ×4 at 0.8732 0.2847 0.1914; neighbours 1 P at 1.48 Å, 1 In at 2.10 Å
O ×4 at 0.9508 0.1372 0.3440; neighbours 1 P at 1.48 Å, 1 In at 2.11 Å
O ×4 at 0.5677 0.2303 0.2756; neighbours 2 P at 1.57 Å
O ×4 at 0.6850 0.3075 0.5231; neighbours 2 P at 1.58 Å
O ×4 at 0.0540 0.1908 0.2229; neighbours 1 P at 1.48 Å, 1 In at 2.11 Å
O ×4 at 0.5658 0.1370 0.1059; neighbours 1 P at 1.47 Å, 1 In at 2.14 Å
O ×4 at 0.7682 0.1715 0.3974; neighbours 1 P at 1.49 Å, 1 In at 2.12 Å
O ×4 at 0.1483 0.4125 0.3832; neighbours 2 P at 1.59 Å
O ×4 at 0.1196 0.4760 0.9711; neighbours 2 P at 1.58 Å
O ×4 at 0.2679 0.3112 0.4209; neighbours 1 P at 1.48 Å, 1 In at 2.12 Å
O ×4 at 0.0154 0.4990 0.1554; neighbours 1 P at 1.48 Å, 1 In at 2.09 Å
O ×4 at 0.2454 0.4024 0.2276; neighbours 2 P at 1.57 Å
O ×4 at 0.9378 0.4443 0.3095; neighbours 1 P at 1.48 Å, 1 In at 2.11 Å
O ×4 at 0.7686 0.0297 0.2662; neighbours 1 P at 1.48 Å, 1 In at 2.12 Å
O ×4 at 0.3492 0.4644 0.1258; neighbours 1 P at 1.48 Å, 1 In at 2.10 Å
O ×4 at 0.1691 0.2551 0.6271; neighbours 2 P at 1.59 Å
O ×4 at 0.2910 0.1620 0.8412; neighbours 1 P at 1.49 Å, 1 In at 2.09 Å
O ×4 at 0.1579 0.0822 0.1140; neighbours 2 P at 1.58 Å
O ×4 at 0.0588 0.3334 0.1258; neighbours 1 P at 1.48 Å, 1 In at 2.12 Å
O ×4 at 0.5400 0.4802 0.0660; neighbours 1 P at 1.48 Å, 1 In at 2.10 Å
O ×4 at 0.3592 0.1065 0.1606; neighbours 1 P at 1.48 Å, 1 In at 2.12 Å
O ×4 at 0.3062 0.1669 0.3400; neighbours 1 P at 1.48 Å, 1 In at 2.10 Å
Volume 168.8 Å³ per formula unit, formation energy −717 kcal/mol

Li2Ni5Si4O14
Space group P1 (No. 1), 25 atoms in the conventional cell
Cell: a = 5.273 Å, b = 7.134 Å, c = 7.810 Å, α = 113.36 °, β = 91.21 °, γ = 103.67 °
Li ×1 at 0.2181 0.0808 0.4382; neighbours 4 O at 1.94–2.23 Å
Li ×1 at 0.7634 0.8933 0.5368; neighbours 5 O at 1.92–2.23 Å
Si ×1 at 0.5240 0.2125 0.8667; neighbours 4 O at 1.60–1.64 Å
Si ×1 at 0.4859 0.7815 0.1360; neighbours 4 O at 1.61–1.65 Å
Si ×1 at 0.7919 0.2187 0.3987; neighbours 4 O at 1.61–1.65 Å
Si ×1 at 0.1941 0.7811 0.6084; neighbours 4 O at 1.60–1.65 Å
Ni ×1 at 0.6359 0.6022 0.7157; neighbours 5 O at 1.97–2.04 Å
Ni ×1 at 0.3675 0.4128 0.3004; neighbours 5 O at 1.99–2.21 Å
Ni ×1 at 0.9702 0.0436 0.9903; neighbours 5 O at 1.96–2.18 Å
Ni ×1 at 0.1009 0.4166 0.7953; neighbours 5 O at 1.93–2.36 Å
Ni ×1 at 0.9195 0.5711 0.1834; neighbours 4 O at 1.92–2.03 Å
O ×1 at 0.9074 0.1806 0.5710; neighbours 1 Si at 1.61 Å, 2 Li at 1.92–2.07 Å, 1 Ni at 1.93 Å
O ×1 at 0.1125 0.7914 0.4139; neighbours 1 Si at 1.60 Å, 1 Ni at 1.92 Å, 2 Li at 1.94–2.23 Å
O ×1 at 0.8365 0.2923 0.9525; neighbours 1 Si at 1.64 Å, 3 Ni at 2.03–2.18 Å
O ×1 at 0.1829 0.6673 0.0386; neighbours 1 Si at 1.62 Å, 2 Ni at 1.98 Å
O ×1 at 0.5213 0.0253 0.2953; neighbours 2 Si at 1.65 Å, 1 Li at 2.00 Å
O ×1 at 0.4688 0.9695 0.7058; neighbours 2 Si at 1.64 Å, 1 Li at 2.09 Å
O ×1 at 0.4460 0.3507 0.7619; neighbours 1 Si at 1.62 Å, 2 Ni at 1.98–2.01 Å
O ×1 at 0.5903 0.6571 0.2490; neighbours 1 Si at 1.64 Å, 2 Ni at 1.99–2.05 Å, 1 Li at 2.22 Å
O ×1 at 0.0236 0.2033 0.2645; neighbours 1 Si at 1.62 Å, 2 Ni at 1.96–1.99 Å, 1 Li at 2.23 Å
O ×1 at 0.9550 0.8314 0.7304; neighbours 1 Si at 1.62 Å, 2 Ni at 1.98–2.02 Å, 1 Li at 2.04 Å
O ×1 at 0.6936 0.4294 0.4466; neighbours 1 Si at 1.61 Å, 2 Ni at 2.00–2.04 Å
O ×1 at 0.2756 0.5689 0.5897; neighbours 1 Si at 1.62 Å, 3 Ni at 2.04–2.36 Å
O ×1 at 0.3446 0.2147 0.0304; neighbours 1 Si at 1.60 Å, 2 Ni at 2.00 Å
O ×1 at 0.6705 0.8040 0.9806; neighbours 1 Si at 1.61 Å, 2 Ni at 1.97–2.01 Å
Volume 259.9 Å³ per formula unit, formation energy −1307 kcal/mol

CoAuO3
Space group Pm-3m (No. 221), 5 atoms in the conventional cell
Cell: a = 3.736 Å
Co ×1 at 0.5000 0.5000 0.5000; neighbours 6 O at 1.87 Å
Au ×1 at 0.0000 0.0000 0.0000
O ×3 at 0.5000 0.5000 0.0000; neighbours 2 Co at 1.87 Å
Volume 52.1 Å³ per formula unit, formation energy 0 kcal/mol